Crystal structures (calculated, machine-learned potential, ±0.05 eV per atom)

### ReN2
Space group Cm (No. 8), 12 atoms in the conventional cell
Cell: a = 4.914 Å, b = 2.837 Å, c = 8.840 Å, β = 100.47 °
Re ×2 at 0.0800 0.0000 0.0548; neighbours 6 N at 2.02–2.07 Å, 6 Re at 2.84 Å
Re ×2 at 0.2269 0.0000 0.5041; neighbours 6 N at 2.02–2.07 Å, 6 Re at 2.84 Å
N ×2 at 0.4607 0.0000 0.1997; neighbours 1 N at 1.39 Å, 3 Re at 2.07 Å
N ×2 at 0.5129 0.0000 0.3593; neighbours 1 N at 1.39 Å, 3 Re at 2.07 Å
N ×2 at 0.6050 0.0000 0.6409; neighbours 3 Re at 2.02 Å
N ×2 at 0.3687 0.0000 0.9181; neighbours 3 Re at 2.02 Å
Volume 30.3 Å³ per formula unit, formation energy 1.26 eV per formula unit

---

### Na6Ga3TaSi4S2O24
Space group P1 (No. 1), 120 atoms in the conventional cell
Cell: a = 8.677 Å, b = 8.778 Å, c = 21.762 Å, α = 88.57 °, β = 89.51 °, γ = 61.06 °
Na: neighbours 5 to 8 O at 2.21–2.99 Å
Ta: neighbours 6 O at 1.86–2.17 Å
Ga: neighbours 4 to 6 O at 1.78–2.19 Å
Si: neighbours 4 O at 1.58–1.68 Å
S: neighbours 4 O at 1.43–1.52 Å
O: neighbours 0 to 1 Si at 1.58–1.68 Å, 0 to 1 Ga at 1.78–2.19 Å, 0 to 3 Na at 2.21–2.99 Å, 0 to 1 S at 1.43–1.52 Å, 0 to 1 Ta at 1.86–2.17 Å
Volume 483.4 Å³ per formula unit, formation energy -98.20 eV per formula unit

---

### K2In12Se19
Space group P1 (No. 1), 33 atoms in the conventional cell
Cell: a = 9.855 Å, b = 9.878 Å, c = 9.911 Å, α = 89.11 °, β = 89.35 °, γ = 88.69 °
K ×1 at 0.1538 0.1541 0.1544; neighbours 6 Se at 3.33–3.53 Å
K ×1 at 0.8273 0.8207 0.8222; neighbours 6 Se at 3.36–3.45 Å
In ×1 at 0.1260 0.2125 0.7077; neighbours 4 Se at 2.51–2.68 Å
In ×1 at 0.2153 0.5637 0.5181; neighbours 5 Se at 2.59–3.09 Å
In ×1 at 0.2151 0.7087 0.1224; neighbours 5 Se at 2.52–3.59 Å
In ×1 at 0.3057 0.8700 0.7712; neighbours 5 Se at 2.55–3.59 Å
In ×1 at 0.4122 0.4690 0.8668; neighbours 4 Se at 2.51–2.66 Å
In ×1 at 0.4724 0.8687 0.4134; neighbours 4 Se at 2.51–2.66 Å
In ×1 at 0.5136 0.2438 0.5534; neighbours 5 Se at 2.58–3.57 Å
In ×1 at 0.5505 0.5171 0.2447; neighbours 5 Se at 2.58–3.61 Å
In ×1 at 0.7066 0.1243 0.2134; neighbours 5 Se at 2.51–3.64 Å
In ×1 at 0.7711 0.3021 0.8699; neighbours 5 Se at 2.55–3.62 Å
In ×1 at 0.8679 0.4047 0.4690; neighbours 4 Se at 2.54–2.65 Å
In ×1 at 0.8735 0.7706 0.3013; neighbours 5 Se at 2.55–3.57 Å
Se ×1 at 0.0233 0.3422 0.9027; neighbours 2 In at 2.52–2.55 Å, 1 K at 3.34 Å
Se ×1 at 0.1264 0.3261 0.4605; neighbours 3 In at 2.60–2.68 Å, 1 K at 3.50 Å
Se ×1 at 0.0902 0.9664 0.6616; neighbours 2 In at 2.51–2.55 Å, 1 K at 3.37 Å
Se ×1 at 0.2153 0.6186 0.7727; neighbours 4 In at 2.59–3.59 Å
Se ×1 at 0.2266 0.7857 0.3766; neighbours 4 In at 2.59–3.57 Å
Se ×1 at 0.3294 0.4604 0.1230; neighbours 3 In at 2.58–2.68 Å, 1 K at 3.53 Å
Se ×1 at 0.3438 0.9050 0.0222; neighbours 2 In at 2.53–2.55 Å, 1 K at 3.33 Å
Se ×1 at 0.3829 0.2234 0.7795; neighbours 4 In at 2.58–3.59 Å
Se ×1 at 0.4602 0.1255 0.3295; neighbours 3 In at 2.59–2.68 Å, 1 K at 3.50 Å
Se ×1 at 0.4872 0.5039 0.5016; neighbours 3 In at 2.62–2.73 Å
Se ×1 at 0.5383 0.8961 0.6549; neighbours 3 In at 2.51–3.57 Å, 1 K at 3.37 Å
Se ×1 at 0.6182 0.7680 0.2194; neighbours 4 In at 2.59–3.64 Å
Se ×1 at 0.6644 0.0877 0.9670; neighbours 2 In at 2.51–2.56 Å, 1 K at 3.39 Å
Se ×1 at 0.6545 0.5356 0.8947; neighbours 3 In at 2.51–3.61 Å, 1 K at 3.39 Å
Se ×1 at 0.7667 0.2147 0.6169; neighbours 3 In at 2.58–2.67 Å
Se ×1 at 0.7767 0.3814 0.2252; neighbours 4 In at 2.58–3.62 Å
Se ×1 at 0.9043 0.0218 0.3430; neighbours 2 In at 2.53–2.55 Å, 1 K at 3.35 Å
Se ×1 at 0.9120 0.6476 0.5322; neighbours 3 In at 2.54–3.09 Å, 1 K at 3.45 Å
Se ×1 at 0.9684 0.6596 0.0889; neighbours 2 In at 2.52–2.55 Å, 1 K at 3.36 Å
Volume 964.5 Å³ per formula unit, formation energy -25.20 eV per formula unit

---

### SiO2
Space group I-42d (No. 122), 12 atoms in the conventional cell
Cell: a = 4.910 Å, c = 7.278 Å
Si ×4 at 0.5000 0.0000 0.7500; neighbours 4 O at 1.61 Å
O ×8 at 0.7500 0.6017 0.3750; neighbours 2 Si at 1.61 Å
Volume 43.9 Å³ per formula unit, formation energy -9.53 eV per formula unit